# VPO5 polymorphs (computed, from a machine-learned potential, ±7 meV/atom)

A) C2/m, 79.9 Å³ per formula unit, energy above the lowest 1 meV/atom
   V: 6 O at 1.56–2.49 Å
   P: 4 O at 1.53–1.55 Å
   O: 1 to 2 V at 1.56–2.49 Å, 0 to 1 P at 1.53–1.55 Å
B) Pnma, 82.2 Å³ per formula unit, energy above the lowest 0 meV/atom
   V: 6 O at 1.57–2.53 Å
   P: 4 O at 1.52–1.55 Å
   O: 0 to 1 P at 1.52–1.55 Å, 1 to 2 V at 1.57–2.53 Å
C) Cc, 80.8 Å³ per formula unit, energy above the lowest 0 meV/atom
   V: 6 O at 1.57–2.53 Å
   P: 4 O at 1.52–1.55 Å
   O: 0 to 1 P at 1.52–1.55 Å, 1 to 2 V at 1.57–2.53 Å
D) Pna2_1, 98.9 Å³ per formula unit, energy above the lowest 70 meV/atom
   V: 6 O at 1.59–2.25 Å
   P: 4 O at 1.49–1.58 Å
   O: 0 to 1 P at 1.49–1.58 Å, 1 to 2 V at 1.59–2.25 Å